Crystal structures (calculated, ±3 kJ/mol per atom)

### B2S3
Space group P2_1/c (No. 14), 40 atoms in the conventional cell
Cell: a = 3.944 Å, b = 10.726 Å, c = 18.542 Å, β = 97.40 °
B ×4 at 0.7409 0.6831 0.0959; neighbours 3 S at 1.80–1.83 Å
B ×4 at 0.5736 0.0385 0.6793; neighbours 3 S at 1.79–1.82 Å
B ×4 at 0.4639 0.2140 0.2585; neighbours 3 S at 1.80–1.83 Å
B ×4 at 0.0560 0.1003 0.9915; neighbours 3 S at 1.80–1.84 Å
S ×4 at 0.3239 0.2947 0.3345; neighbours 2 B at 1.80 Å
S ×4 at 0.4385 0.7917 0.3239; neighbours 2 B at 1.82 Å
S ×4 at 0.1199 0.2336 0.4897; neighbours 2 B at 1.80–1.83 Å
S ×4 at 0.3005 0.4842 0.9057; neighbours 2 B at 1.80 Å
S ×4 at 0.4732 0.9510 0.7561; neighbours 2 B at 1.79–1.81 Å
S ×4 at 0.0940 0.9721 0.9287; neighbours 2 B at 1.82 Å
Volume 97.2 Å³ per formula unit, formation energy -248 kJ/mol

### Mo2P3O12
Space group P-1 (No. 2), 34 atoms in the conventional cell
Cell: a = 8.480 Å, b = 8.532 Å, c = 8.770 Å, α = 61.34 °, β = 61.87 °, γ = 60.67 °
Mo ×2 at 0.6387 0.6400 0.0705; neighbours 6 O at 1.96–2.04 Å
Mo ×2 at 0.1359 0.1409 0.5778; neighbours 6 O at 1.86–1.99 Å
P ×2 at 0.2449 0.5396 0.2449; neighbours 4 O at 1.52 Å
P ×2 at 0.4724 0.0261 0.7495; neighbours 4 O at 1.51–1.57 Å
P ×2 at 0.0353 0.7486 0.7514; neighbours 4 O at 1.50–1.57 Å
O ×2 at 0.5224 0.1603 0.0980; neighbours 1 P at 1.51 Å, 1 Mo at 2.04 Å
O ×2 at 0.9199 0.0937 0.2587; neighbours 1 P at 1.52 Å, 1 Mo at 1.96 Å
O ×2 at 0.0006 0.1886 0.4326; neighbours 1 P at 1.57 Å, 1 Mo at 1.88 Å
O ×2 at 0.8040 0.4379 0.2353; neighbours 1 P at 1.50 Å, 1 Mo at 2.04 Å
O ×2 at 0.0966 0.7321 0.2637; neighbours 1 P at 1.53 Å, 1 Mo at 1.94 Å
O ×2 at 0.4363 0.5295 0.2308; neighbours 1 P at 1.53 Å, 1 Mo at 1.96 Å
O ×2 at 0.4604 0.1791 0.7999; neighbours 1 P at 1.51 Å, 1 Mo at 1.97 Å
O ×2 at 0.2505 0.5308 0.0726; neighbours 1 P at 1.53 Å, 1 Mo at 1.97 Å
O ×2 at 0.1887 0.3798 0.4128; neighbours 1 P at 1.52 Å, 1 Mo at 1.98 Å
O ×2 at 0.8501 0.7406 0.9037; neighbours 1 P at 1.51 Å, 1 Mo at 1.98 Å
O ×2 at 0.6342 0.0106 0.5738; neighbours 1 P at 1.52 Å, 1 Mo at 1.99 Å
O ×2 at 0.2847 0.0958 0.7057; neighbours 1 P at 1.57 Å, 1 Mo at 1.86 Å
Volume 230.8 Å³ per formula unit, formation energy -3652 kJ/mol